## Relaxed crystal structures (computed, ±0.7 kcal/mol per atom)

LiFeCO4
Space group Ccc2 (No. 37), 56 atoms in the conventional cell
Cell: a = 8.134 Å, b = 13.678 Å, c = 5.795 Å
Li ×8 at 0.5934 0.5795 0.5360
Fe ×8 at 0.9606 0.7139 0.2565
C ×8 at 0.7607 0.6009 0.9537
O ×8 at 0.6351 0.5520 0.8980
O ×8 at 0.7689 0.6416 0.1564
O ×8 at 0.8791 0.6110 0.8088
O ×8 at 0.9402 0.7802 0.5243
Volume 80.6 Å³ per formula unit, formation energy -280 kcal/mol

LiFe2C4O12
Space group P2_1 (No. 4), 38 atoms in the conventional cell
Cell: a = 7.118 Å, b = 9.585 Å, c = 7.287 Å, β = 99.23 °
Li ×2 at 0.6654 0.0675 0.2014
Fe ×2 at 0.6577 0.6384 0.2109
Fe ×2 at 0.1513 0.8570 0.6801
C ×2 at 0.4943 0.8736 0.9751
C ×2 at 0.9734 0.4750 0.0236
C ×2 at 0.4519 0.0472 0.5054
C ×2 at 0.0174 0.6140 0.4761
O ×2 at 0.6225 0.8162 0.0946
O ×2 at 0.4925 0.5065 0.0433
O ×2 at 0.6374 0.2995 0.1169
O ×2 at 0.9363 0.9941 0.1144
O ×2 at 0.0051 0.3639 0.1153
O ×2 at 0.8610 0.5711 0.0499
O ×2 at 0.5121 0.5130 0.6459
O ×2 at 0.5077 0.1582 0.6004
O ×2 at 0.3400 0.9696 0.5972
O ×2 at 0.1424 0.6698 0.6055
O ×2 at 0.9640 0.9842 0.5506
O ×2 at 0.1099 0.1920 0.6114
Volume 245.4 Å³ per formula unit, formation energy -633 kcal/mol